# Li2FeVP2O8F2 polymorphs (calculated, from a machine-learned potential, ±7 meV/atom)

1) P-1, 171.4 Å³ per formula unit, relative energy 1 meV/atom
   Li: 1 F at 1.88 Å, 4 O at 2.01–2.16 Å
   V: 4 O at 1.93–2.00 Å, 2 F at 1.98 Å
   Fe: 4 O at 1.95–1.98 Å, 2 F at 1.98 Å
   P: 4 O at 1.51–1.56 Å
   O: 1 P at 1.51–1.56 Å, 0 to 1 V at 1.93–2.00 Å, 0 to 2 Li at 2.01–2.16 Å, 0 to 1 Fe at 1.95–1.98 Å
   F: 1 Li at 1.88 Å, 1 Fe at 1.98 Å, 1 V at 1.98 Å
2) P1, 171.1 Å³ per formula unit, relative energy 0 meV/atom
   Li: 1 F at 1.88 Å, 4 O at 2.01–2.19 Å
   V: 4 O at 1.93–2.00 Å, 2 F at 1.98 Å
   Fe: 4 O at 1.93–2.02 Å, 2 F at 1.97–1.98 Å
   P: 4 O at 1.51–1.56 Å
   O: 1 P at 1.51–1.56 Å, 0 to 1 V at 1.93–2.00 Å, 0 to 2 Li at 2.01–2.19 Å, 0 to 1 Fe at 1.93–2.02 Å
   F: 1 Li at 1.88 Å, 0 to 2 V at 1.98 Å, 0 to 2 Fe at 1.97–1.98 Å
3) P-1, 171.2 Å³ per formula unit, relative energy 0 meV/atom
   Li: 1 F at 1.88 Å, 4 O at 2.01–2.18 Å
   V: 4 O at 1.93–2.00 Å, 2 F at 1.98 Å
   Fe: 4 O at 1.93–2.01 Å, 2 F at 1.97 Å
   P: 4 O at 1.51–1.56 Å
   O: 1 P at 1.51–1.56 Å, 0 to 1 V at 1.93–2.00 Å, 0 to 2 Li at 2.01–2.18 Å, 0 to 1 Fe at 1.93–2.01 Å
   F: 1 Li at 1.88 Å, 1 Fe at 1.97 Å, 1 V at 1.98 Å

---

# Li2FeVP4O14 polymorphs

a) P1, 254.0 Å³ per formula unit, energy above the lowest 0 meV/atom; a = 7.025 Å, b = 9.390 Å, c = 9.391 Å, α = 118.6 °, β = 100.5 °, γ = 100.5 °
   Li: 4 O at 1.93–2.05 Å
   V: 6 O at 1.95–2.04 Å
   Fe: 6 O at 1.94–2.06 Å
   P: 4 O at 1.50–1.61 Å
   O: 1 to 2 P at 1.50–1.61 Å, 0 to 1 Fe at 1.94–2.06 Å, 0 to 1 Li at 1.93–2.05 Å, 0 to 1 V at 1.95–2.04 Å

b) P2_1, 254.0 Å³ per formula unit, energy above the lowest 0 meV/atom; a = 7.023 Å, b = 8.072 Å, c = 9.597 Å, β = 111.0 °
   Li: 4 O at 1.93–2.04 Å
   V: 6 O at 1.95–2.04 Å
   Fe: 6 O at 1.94–2.06 Å
   P: 4 O at 1.50–1.60 Å
   O: 1 to 2 P at 1.50–1.60 Å, 0 to 1 V at 1.95–2.04 Å, 0 to 1 Li at 1.93–2.04 Å, 0 to 1 Fe at 1.94–2.06 Å